## Relaxed crystal structures (calculated, ±0.7 kcal/mol per atom)

MgMn6O8F4
Space group P1 (No. 1), 19 atoms in the conventional cell
Cell: a = 5.448 Å, b = 5.723 Å, c = 7.366 Å, α = 67.79 °, β = 74.74 °, γ = 76.75 °
Mg ×1 at 0.3276 0.8520 0.1483; neighbours 3 F at 1.90–2.09 Å, 3 O at 1.97–2.03 Å
Mn ×1 at 0.6763 0.6687 0.8271; neighbours 4 O at 1.92–1.99 Å, 2 F at 2.16–2.33 Å
Mn ×1 at 0.3776 0.2909 0.6788; neighbours 4 O at 1.87–2.12 Å, 2 F at 2.14–2.33 Å
Mn ×1 at 0.7244 0.6399 0.3623; neighbours 2 F at 2.00–2.11 Å, 4 O at 2.05–2.43 Å
Mn ×1 at 0.3177 0.3206 0.1676; neighbours 4 O at 1.86–2.19 Å, 2 F at 1.93–2.23 Å, 1 Mn at 2.76 Å
Mn ×1 at 0.0279 0.0124 0.5030; neighbours 4 O at 1.80–1.92 Å, 2 F at 1.95–2.05 Å, 1 Mn at 2.76 Å
Mn ×1 at 0.8976 0.1045 0.9300; neighbours 4 O at 1.87–1.96 Å, 1 F at 2.58 Å
O ×1 at 0.3694 0.9898 0.3451; neighbours 3 Mn at 1.86–2.43 Å, 1 Mg at 1.97 Å
O ×1 at 0.6049 0.4986 0.6665; neighbours 3 Mn at 1.87–2.05 Å
O ×1 at 0.2097 0.1981 0.9544; neighbours 3 Mn at 1.92–2.19 Å, 1 Mg at 2.03 Å
O ×1 at 0.1244 0.0956 0.6852; neighbours 3 Mn at 1.81–1.95 Å
O ×1 at 0.7010 0.8284 0.0182; neighbours 3 Mn at 1.92–2.38 Å, 1 Mg at 2.01 Å
O ×1 at 0.9869 0.3316 0.3285; neighbours 3 Mn at 1.80–2.05 Å
O ×1 at 0.6837 0.0035 0.6298; neighbours 3 Mn at 1.86–2.12 Å
O ×1 at 0.6660 0.3386 0.0364; neighbours 3 Mn at 1.87–1.94 Å
F ×1 at 0.0669 0.6494 0.6592; neighbours 3 Mn at 1.95–2.33 Å
F ×1 at 0.9678 0.8889 0.2928; neighbours 1 Mg at 1.98 Å, 3 Mn at 2.00–2.58 Å
F ×1 at 0.3988 0.4960 0.3653; neighbours 1 Mg at 2.09 Å, 3 Mn at 2.11–2.23 Å
F ×1 at 0.2524 0.6736 0.0034; neighbours 1 Mg at 1.90 Å, 2 Mn at 1.93–2.33 Å
Volume 203.0 Å³ per formula unit, formation energy -993 kcal/mol

MgMn6O7F5
Space group P1 (No. 1), 19 atoms in the conventional cell
Cell: a = 5.046 Å, b = 5.644 Å, c = 7.489 Å, α = 83.50 °, β = 83.57 °, γ = 81.31 °
Mg ×1 at 0.4932 0.8408 0.1744; neighbours 2 F at 1.93 Å, 4 O at 2.04–2.20 Å
Mn ×1 at 0.4336 0.4467 0.9858; neighbours 5 O at 1.92–2.11 Å
Mn ×1 at 0.5068 0.8092 0.6740; neighbours 3 O at 1.87–1.96 Å, 3 F at 1.97–2.19 Å
Mn ×1 at 0.6018 0.2330 0.3618; neighbours 4 O at 1.99–2.20 Å, 1 F at 2.17 Å
Mn ×1 at 0.9922 0.3387 0.6798; neighbours 3 O at 1.86–1.89 Å, 3 F at 2.00–2.18 Å, 1 Mn at 2.79 Å
Mn ×1 at 0.0067 0.6610 0.3524; neighbours 3 O at 1.82–1.95 Å, 3 F at 1.96–2.22 Å
Mn ×1 at 0.9859 0.0011 0.9822; neighbours 3 O at 1.83–1.97 Å, 3 F at 1.96–2.22 Å, 1 Mn at 2.79 Å
O ×1 at 0.9010 0.3735 0.4427; neighbours 3 Mn at 1.82–1.99 Å
O ×1 at 0.6405 0.1539 0.0842; neighbours 3 Mn at 1.93–2.16 Å, 1 Mg at 2.04 Å
O ×1 at 0.6518 0.4988 0.7613; neighbours 3 Mn at 1.87–1.92 Å
O ×1 at 0.6635 0.8391 0.4234; neighbours 3 Mn at 1.92–2.20 Å, 1 Mg at 2.14 Å
O ×1 at 0.3489 0.5194 0.2336; neighbours 3 Mn at 1.93–2.11 Å, 1 Mg at 2.04 Å
O ×1 at 0.3314 0.7983 0.9212; neighbours 3 Mn at 1.96–1.99 Å, 1 Mg at 2.20 Å
O ×1 at 0.1216 0.2832 0.9079; neighbours 3 Mn at 1.83–2.11 Å
F ×1 at 0.8235 0.0022 0.7394; neighbours 3 Mn at 2.08–2.19 Å
F ×1 at 0.8498 0.7022 0.0833; neighbours 1 Mg at 1.93 Å, 2 Mn at 1.96–2.22 Å
F ×1 at 0.3322 0.1350 0.5953; neighbours 3 Mn at 1.97–2.17 Å
F ×1 at 0.1864 0.6458 0.5923; neighbours 3 Mn at 2.09–2.15 Å
F ×1 at 0.1291 0.9682 0.2551; neighbours 1 Mg at 1.93 Å, 2 Mn at 1.96–2.22 Å
Volume 208.5 Å³ per formula unit, formation energy -1055 kcal/mol

MgMn6O8F4
Space group P1 (No. 1), 19 atoms in the conventional cell
Cell: a = 5.086 Å, b = 5.607 Å, c = 7.481 Å, α = 81.30 °, β = 86.02 °, γ = 84.26 °
Mg ×1 at 0.9816 0.6547 0.8472; neighbours 4 O at 1.96–2.00 Å, 2 F at 1.99–2.18 Å
Mn ×1 at 0.4838 0.4789 0.9750; neighbours 4 O at 1.87–2.24 Å, 1 F at 1.96 Å
Mn ×1 at 0.4872 0.8422 0.6531; neighbours 4 O at 1.85–2.00 Å, 2 F at 2.24–2.28 Å, 1 Mn at 2.82 Å
Mn ×1 at 0.5379 0.1866 0.3397; neighbours 4 O at 1.82–2.16 Å, 2 F at 1.96–2.48 Å, 1 Mn at 2.82 Å
Mn ×1 at 0.9943 0.3029 0.6405; neighbours 4 O at 1.85–2.13 Å, 2 F at 2.09–2.18 Å
Mn ×1 at 0.9786 0.6788 0.3287; neighbours 3 O at 1.85–2.01 Å, 3 F at 1.96–2.20 Å
Mn ×1 at 0.0085 0.0366 0.0146; neighbours 4 O at 1.88–2.19 Å, 2 F at 2.02–2.22 Å
O ×1 at 0.8478 0.3821 0.4169; neighbours 3 Mn at 1.85–2.16 Å
O ×1 at 0.8655 0.7329 0.0947; neighbours 2 Mn at 1.85–1.91 Å, 1 Mg at 2.00 Å
O ×1 at 0.6864 0.2113 0.0915; neighbours 3 Mn at 1.87–1.95 Å
O ×1 at 0.6822 0.5278 0.7512; neighbours 3 Mn at 1.89–2.13 Å, 1 Mg at 1.97 Å
O ×1 at 0.6796 0.8861 0.4333; neighbours 3 Mn at 1.82–2.01 Å
O ×1 at 0.3225 0.1497 0.5595; neighbours 3 Mn at 1.90 Å
O ×1 at 0.3060 0.7948 0.8883; neighbours 3 Mn at 1.92–2.19 Å, 1 Mg at 1.96 Å
O ×1 at 0.1457 0.3127 0.8796; neighbours 3 Mn at 1.88–2.24 Å, 1 Mg at 2.00 Å
F ×1 at 0.8254 0.9897 0.7631; neighbours 1 Mg at 1.99 Å, 3 Mn at 2.09–2.24 Å
F ×1 at 0.3367 0.4790 0.2246; neighbours 3 Mn at 1.96–2.20 Å
F ×1 at 0.1456 0.6568 0.5702; neighbours 3 Mn at 2.03–2.28 Å, 1 Mg at 2.18 Å
F ×1 at 0.1846 0.9585 0.2535; neighbours 3 Mn at 1.96–2.48 Å
Volume 209.5 Å³ per formula unit, formation energy -996 kcal/mol

MgMn6O11F
Space group P1 (No. 1), 19 atoms in the conventional cell
Cell: a = 5.531 Å, b = 5.734 Å, c = 6.925 Å, α = 70.30 °, β = 73.41 °, γ = 81.63 °
Mg ×1 at 0.0095 0.5136 0.9894; neighbours 6 O at 1.97–2.10 Å
Mn ×1 at 0.6445 0.6825 0.8164; neighbours 6 O at 1.84–2.05 Å, 2 Mn at 2.78 Å
Mn ×1 at 0.3710 0.2957 0.6610; neighbours 5 O at 1.88–2.08 Å
Mn ×1 at 0.6598 0.6836 0.3352; neighbours 5 O at 1.86–2.63 Å, 1 F at 2.23 Å
Mn ×1 at 0.3669 0.3344 0.1687; neighbours 5 O at 1.83–2.04 Å, 1 F at 1.96 Å, 1 Mn at 2.79 Å
Mn ×1 at 0.9856 0.0081 0.5019; neighbours 5 O at 1.82–1.92 Å, 1 F at 2.04 Å, 1 Mn at 2.78 Å
Mn ×1 at 0.9821 0.0243 0.9960; neighbours 6 O at 1.89–2.61 Å
O ×1 at 0.9862 0.6793 0.6808; neighbours 2 Mn at 1.86–1.88 Å, 1 Mg at 2.06 Å
O ×1 at 0.9016 0.9045 0.2959; neighbours 3 Mn at 1.88–1.91 Å
O ×1 at 0.5561 0.5676 0.6300; neighbours 3 Mn at 1.84–1.91 Å
O ×1 at 0.2488 0.2265 0.9597; neighbours 3 Mn at 1.90–2.04 Å, 1 Mg at 1.99 Å
O ×1 at 0.1013 0.1038 0.6984; neighbours 3 Mn at 1.89–1.92 Å
O ×1 at 0.7567 0.7835 0.0333; neighbours 3 Mn at 1.90–2.05 Å, 1 Mg at 1.97 Å
O ×1 at 0.4549 0.4301 0.3645; neighbours 3 Mn at 1.83–1.89 Å
O ×1 at 0.0205 0.3349 0.3062; neighbours 3 Mn at 1.88–2.63 Å, 1 Mg at 2.10 Å
O ×1 at 0.6551 0.0154 0.6487; neighbours 3 Mn at 1.82–2.08 Å
O ×1 at 0.3159 0.6529 0.0008; neighbours 3 Mn at 1.84–2.61 Å, 1 Mg at 2.01 Å
O ×1 at 0.7012 0.3489 0.9957; neighbours 3 Mn at 1.89–2.24 Å, 1 Mg at 2.05 Å
F ×1 at 0.3571 0.9851 0.3434; neighbours 3 Mn at 1.96–2.23 Å
Volume 197.9 Å³ per formula unit, formation energy -893 kcal/mol

MgMn6O8F4
Space group C2 (No. 5), 38 atoms in the conventional cell
Cell: a = 9.861 Å, b = 6.134 Å, c = 7.357 Å, β = 114.75 °
Mg ×2 at 0.0000 0.5828 0.5000; neighbours 2 F at 1.99 Å, 4 O at 2.04–2.09 Å
Mn ×4 at 0.6634 0.3517 0.1350; neighbours 4 O at 1.90–1.99 Å, 2 F at 2.09–2.47 Å
Mn ×2 at 0.0000 0.3489 0.0000; neighbours 4 O at 1.87–2.22 Å, 2 F at 1.96 Å
Mn ×4 at 0.7619 0.3489 0.5585; neighbours 5 O at 1.79–2.21 Å, 1 F at 1.96 Å
Mn ×2 at 0.0000 0.1370 0.5000; neighbours 4 O at 1.89–2.00 Å, 2 F at 2.16 Å
O ×2 at 0.0000 0.0432 0.0000; neighbours 3 Mn at 1.88–1.90 Å
O ×4 at 0.7262 0.0619 0.6499; neighbours 3 Mn at 1.97–2.06 Å, 1 Mg at 2.04 Å
O ×4 at 0.0380 0.3498 0.3200; neighbours 3 Mn at 1.79–2.22 Å, 1 Mg at 2.09 Å
O ×4 at 0.7078 0.6365 0.6639; neighbours 4 Mn at 1.89–2.21 Å
O ×2 at 0.0000 0.6531 0.0000; neighbours 3 Mn at 1.87–1.93 Å
F ×4 at 0.4513 0.3435 0.6234; neighbours 3 Mn at 1.96–2.47 Å, 1 Mg at 1.99 Å
F ×4 at 0.7941 0.3468 0.9738; neighbours 2 Mn at 1.96–2.09 Å
Volume 202.1 Å³ per formula unit, formation energy -990 kcal/mol

MgMn6O7F5
Space group P1 (No. 1), 19 atoms in the conventional cell
Cell: a = 5.066 Å, b = 5.708 Å, c = 7.753 Å, α = 82.70 °, β = 84.04 °, γ = 82.06 °
Mg ×1 at 0.5131 0.4675 0.5050; neighbours 3 O at 1.94–2.01 Å, 3 F at 2.00–2.15 Å
Mn ×1 at 0.4829 0.4768 0.9958; neighbours 4 O at 1.88–2.10 Å, 2 F at 2.16–2.29 Å
Mn ×1 at 0.4784 0.1178 0.3004; neighbours 3 O at 1.84–1.89 Å, 3 F at 2.08–2.31 Å
Mn ×1 at 0.5135 0.8623 0.6581; neighbours 3 O at 1.81–1.95 Å, 3 F at 1.93–2.30 Å
Mn ×1 at 0.9874 0.6726 0.3067; neighbours 3 O at 1.85–1.95 Å, 3 F at 1.97–2.22 Å
Mn ×1 at 0.9934 0.5156 0.7569; neighbours 3 O at 1.97–2.07 Å, 1 F at 2.17 Å
Mn ×1 at 0.0211 0.0179 0.0084; neighbours 4 O at 1.86–2.18 Å, 2 F at 1.96–2.57 Å
O ×1 at 0.7990 0.6598 0.5389; neighbours 3 Mn at 1.95–2.07 Å, 1 Mg at 1.99 Å
O ×1 at 0.8067 0.9577 0.2151; neighbours 3 Mn at 1.85–1.88 Å
O ×1 at 0.8033 0.2914 0.9262; neighbours 3 Mn at 1.86–1.98 Å
O ×1 at 0.6047 0.1245 0.5204; neighbours 2 Mn at 1.81–1.89 Å, 1 Mg at 1.94 Å
O ×1 at 0.3720 0.5674 0.7397; neighbours 3 Mn at 1.93–2.10 Å, 1 Mg at 2.01 Å
O ×1 at 0.3235 0.2040 0.0929; neighbours 3 Mn at 1.84–2.18 Å
O ×1 at 0.1874 0.6990 0.0848; neighbours 3 Mn at 1.90–1.95 Å
F ×1 at 0.7101 0.7659 0.8926; neighbours 4 Mn at 2.14–2.57 Å
F ×1 at 0.6646 0.4696 0.2557; neighbours 1 Mg at 2.00 Å, 3 Mn at 2.22–2.31 Å
F ×1 at 0.3073 0.8103 0.4172; neighbours 3 Mn at 2.12–2.30 Å, 1 Mg at 2.15 Å
F ×1 at 0.1937 0.3752 0.4022; neighbours 2 Mn at 1.97–2.08 Å, 1 Mg at 2.03 Å
F ×1 at 0.2098 0.0400 0.7745; neighbours 2 Mn at 1.93–1.96 Å
Volume 219.4 Å³ per formula unit, formation energy -1034 kcal/mol